## CsPrS2 polymorphs (calculated, machine-learned potential, ±3 kJ/mol)

1) P6_3/mmc, 122.1 Å³ per formula unit, relative energy 0.0 kJ/mol; a = 4.205 Å, c = 15.942 Å
   Cs (0.667, 0.333, 0.750): 6 S at 3.47 Å
   Pr (0.000, 0.000, 0.000): 6 S at 2.85 Å
   S (0.333, 0.667, 0.906): 3 Pr at 2.85 Å, 3 Cs at 3.47 Å
2) R-3m, 122.4 Å³ per formula unit, relative energy 0.5 kJ/mol; a = 4.209 Å, c = 23.925 Å
   Cs (0.667, 0.333, 0.333): 6 S at 3.48 Å
   Pr (0.333, 0.667, 0.167): 6 S at 2.85 Å
   S (0.667, 0.333, 0.104): 3 Pr at 2.85 Å, 3 Cs at 3.48 Å


## PrCuSi polymorphs (±7 meV/atom)

1) P-6m2, 60.6 Å³ per formula unit, relative energy 31 meV/atom
   Pr: 6 Cu at 3.15 Å, 6 Si at 3.15 Å, 8 Pr at 4.11 Å
   Cu: 3 Si at 2.38 Å, 6 Pr at 3.15 Å
   Si: 3 Cu at 2.38 Å, 6 Pr at 3.15 Å

2) P6_3/mmc, 60.5 Å³ per formula unit, relative energy 0 meV/atom
   Pr: 6 Cu at 3.13 Å, 6 Si at 3.13 Å, 8 Pr at 3.95–4.21 Å
   Cu: 3 Si at 2.43 Å, 6 Pr at 3.13 Å
   Si: 3 Cu at 2.43 Å, 6 Pr at 3.13 Å


## PrCu6 polymorphs (±1.1 kcal/mol)

A) Pnma, 102.9 Å³ per formula unit, relative energy 0.0 kcal/mol
   Pr: 19 Cu at 2.88–3.37 Å, 6 Pr at 4.80–5.06 Å
   Cu: 10 Cu at 2.52–3.06 Å, 4 Pr at 3.10–3.37 Å
   Cu: 9 Cu at 2.46–2.74 Å, 3 Pr at 3.17–3.24 Å
   Cu: 8 Cu at 2.48–3.06 Å, 3 Pr at 2.92 Å
   Cu: 9 Cu at 2.45–3.00 Å, 3 Pr at 2.88–3.00 Å
   Cu: 9 Cu at 2.45–2.69 Å, 3 Pr at 3.10–3.29 Å
B) P2_1/c, 102.9 Å³ per formula unit, relative energy 0.0 kcal/mol
   Pr: 19 Cu at 2.87–3.40 Å, 6 Pr at 4.71–5.07 Å
   Cu: 9 Cu at 2.43–3.03 Å, 3 Pr at 2.87–3.00 Å
   Cu: 9 Cu at 2.43–2.70 Å, 3 Pr at 3.14–3.29 Å
   Cu: 10 Cu at 2.52–3.20 Å, 4 Pr at 3.10–3.40 Å
   Cu: 9 Cu at 2.44–2.76 Å, 3 Pr at 3.16–3.25 Å
   Cu: 9 Cu at 2.47–3.20 Å, 3 Pr at 2.90–2.95 Å
   Cu: 9 Cu at 2.44–2.72 Å, 3 Pr at 3.06–3.29 Å


## MgCuPr2O4 polymorphs (±1.2 kcal/mol)

1) I-4m2, 117.1 Å³ per formula unit, relative energy 69.7 kcal/mol; a = 3.358 Å, c = 20.761 Å
   Pr (0.500, 0.500, 0.379): 6 O at 2.17–2.80 Å
   Mg (0.000, 0.500, 0.250): 4 O at 2.07 Å
   Cu (0.500, 0.500, 0.000): 4 O at 2.03 Å
   O (0.500, 0.500, 0.192): 2 Mg at 2.07 Å, 4 Pr at 2.80 Å
   O (0.500, 0.000, 0.055): 2 Cu at 2.03 Å, 2 Pr at 2.17 Å

2) Cm, 119.5 Å³ per formula unit, relative energy 7.8 kcal/mol; a = 14.599 Å, b = 3.626 Å, c = 4.586 Å, β = 100.1 °
   Pr (0.852, 0.500, 0.496): 6 O at 2.37–2.44 Å
   Pr (0.580, 0.000, 0.342): 5 O at 2.31–2.63 Å
   Mg (0.746, 0.000, 0.942): 5 O at 1.96–2.33 Å
   Cu (0.538, 0.500, 0.842): 3 O at 1.97–2.09 Å
   O (0.744, 0.000, 0.434): 2 Mg at 2.26–2.33 Å, 3 Pr at 2.36–2.38 Å
   O (0.806, 0.500, 0.968): 2 Mg at 2.01 Å, 2 Pr at 2.37–2.40 Å
   O (0.960, 0.000, 0.446): 1 Cu at 1.97 Å, 4 Pr at 2.44–2.63 Å
   O (0.610, 0.000, 0.863): 1 Mg at 1.96 Å, 2 Cu at 2.09 Å, 2 Pr at 2.31–2.35 Å

3) Pmm2, 109.1 Å³ per formula unit, relative energy 0.0 kcal/mol; a = 3.343 Å, b = 3.579 Å, c = 9.118 Å
   Pr (0.000, 0.500, 0.342): 7 O at 2.32–2.88 Å
   Pr (0.500, 0.000, 0.657): 7 O at 2.42–2.51 Å
   Mg (0.000, 0.500, 0.954): 4 O at 2.03–2.05 Å
   Cu (0.500, 0.000, 0.129): 3 O at 1.83–2.36 Å
   O (0.000, 0.500, 0.597): 5 Pr at 2.32–2.51 Å
   O (0.500, 0.000, 0.388): 1 Cu at 2.36 Å, 5 Pr at 2.46–2.48 Å
   O (0.500, 0.500, 0.084): 2 Cu at 1.83 Å, 2 Mg at 2.05 Å, 2 Pr at 2.88 Å
   O (0.000, 0.000, 0.849): 2 Mg at 2.03 Å, 2 Pr at 2.42 Å

4) Pm, 124.4 Å³ per formula unit, relative energy 7.7 kcal/mol; a = 3.820 Å, b = 4.034 Å, c = 8.283 Å, β = 102.9 °
   Pr (0.804, 0.500, 0.639): 5 O at 2.28–2.51 Å
   Pr (0.156, 0.000, 0.334): 6 O at 2.28–2.48 Å
   Mg (0.523, 0.500, 0.031): 4 O at 2.01–2.20 Å
   Cu (0.016, 0.000, 0.934): 3 O at 2.03–2.37 Å
   O (0.739, 0.000, 0.508): 4 Pr at 2.28–2.37 Å
   O (0.219, 0.500, 0.465): 4 Pr at 2.28–2.38 Å
   O (0.561, 0.000, 0.139): 2 Mg at 2.20 Å, 1 Cu at 2.37 Å, 2 Pr at 2.48 Å
   O (0.982, 0.500, 0.950): 2 Mg at 2.01–2.03 Å, 2 Cu at 2.03 Å, 1 Pr at 2.51 Å


## PrF3 polymorphs (±7 meV/atom)

1) P-3, 51.1 Å³ per formula unit, relative energy 0 meV/atom; a = 7.023 Å, c = 7.183 Å
   Pr (0.342, 0.998, 0.751): 11 F at 2.36–3.04 Å
   F (0.667, 0.333, 0.174): 3 Pr at 2.36 Å
   F (0.667, 0.333, 0.690): 3 Pr at 2.36 Å
   F (0.000, 0.000, 0.743): 3 Pr at 2.41 Å
   F (0.933, 0.311, 0.421): 4 Pr at 2.40–3.04 Å
   F (0.948, 0.637, 0.917): 4 Pr at 2.40–2.91 Å

2) P-3c1, 51.1 Å³ per formula unit, relative energy 0 meV/atom; a = 7.022 Å, c = 7.186 Å
   Pr (0.657, 0.657, 0.750): 11 F at 2.36–2.97 Å
   F (0.000, 0.000, 0.750): 3 Pr at 2.41 Å
   F (0.333, 0.667, 0.682): 3 Pr at 2.36 Å
   F (0.370, 0.059, 0.081): 4 Pr at 2.40–2.97 Å


## Isostructural R2NaPrF6, R = K, Rb and Cs, Fm-3m (No. 225) (±0.03 eV/atom)

compound   a (Å)  R–F distance (Å)  formation energy from the elements (eV/atom)
K2NaPrF6   8.908  3.15              -3.446
Rb2NaPrF6  8.981  3.18              -3.487
Cs2NaPrF6  9.135  3.23              -3.526


## Mixtures of solids and their lowest-energy products at 0 K

PrF3 + LiF: no products of lower energy found
DyI3 + ErI3: no products of lower energy found
MnI2 + KI: no products of lower energy found
BiF3 + CeF4: no products of lower energy found
Tl2Te3 + 3 Ba → 2 Tl + 3 BaTe   -1135 ± 30 kJ/mol
12 TcBr4 + 16 Rh → 13 RhBr3 + 3 TcBr3 + 3 Tc3Rh   -804 ± 80 kJ/mol
As2S3 + 2 Ho → 2 As + Ho2S3   -1067 ± 20 kJ/mol
CsBr + Mg: no products of lower energy found


PrF3 + Cr: no products of lower energy found

Np2O5 + HgO: no products of lower energy found

ZrF4 + Zn: no products of lower energy found

Ta2O5 + 5 Be = 2 Ta + 5 BeO
Formation energies (eV): Ta2O5 -21.48; Be 0.00; Ta 0.00; BeO -6.33.
ΔE = 2×(0.00) + 5×(-6.33) − 1×(-21.48) − 5×(0.00) = -10.17 ± 0.2 eV

NiI2 + LaI3: no products of lower energy found

6 TiSe2 + 8 Dy = Dy3Se4 + 5 DySe + 3 Ti2Se
Formation energies (eV): TiSe2 -3.686; Dy 0.000; Dy3Se4 -15.061; DySe -4.103; Ti2Se -2.854.
ΔE = 1×(-15.061) + 5×(-4.103) + 3×(-2.854) − 6×(-3.686) − 8×(0.000) ≈ -22.02 ± 1 eV